Relaxed crystal structures (calculated, ±5 kJ/mol per atom)

Sr13Al6Si8O
Space group C2/m (No. 12), 56 atoms in the conventional cell
Cell: a = 22.700 Å, b = 4.802 Å, c = 17.444 Å, β = 125.30 °
Sr ×4 at 0.1947 0.0000 0.1475
Sr ×4 at 0.4974 0.5000 0.6398
Sr ×4 at 0.4986 0.5000 0.8798
Sr ×4 at 0.6939 0.5000 0.3914
Sr ×4 at 0.6846 0.5000 0.8909
Sr ×4 at 0.6537 0.5000 0.6166
Sr ×2 at 0.5000 0.0000 0.5000
Al ×4 at 0.4344 0.0000 0.1911
Al ×4 at 0.0693 0.5000 0.0525
Al ×4 at 0.4271 0.0000 0.7050
Si ×4 at 0.6396 0.0000 0.9841
Si ×4 at 0.1462 0.5000 0.2294
Si ×4 at 0.3699 0.0000 0.2666
Si ×4 at 0.3672 0.0000 0.5342
O ×2 at 0.5000 0.5000 0.5000
Volume 775.9 Å³ per formula unit, formation energy -1716 kJ/mol

Li9Co5Mn2O16
Space group Pm (No. 6), 32 atoms in the conventional cell
Cell: a = 5.710 Å, b = 2.804 Å, c = 16.046 Å, β = 91.05 °
Li ×1 at 0.7456 0.0000 0.1326
Li ×1 at 0.2498 0.0000 0.3720
Li ×1 at 0.7466 0.0000 0.6236
Li ×1 at 0.9842 0.5000 0.2623
Li ×1 at 0.5074 0.5000 0.4865
Li ×1 at 0.9996 0.5000 0.7464
Li ×1 at 0.2553 0.0000 0.8707
Li ×1 at 0.5019 0.5000 0.0024
Li ×1 at 0.7479 0.0000 0.3725
Mn ×1 at 0.0015 0.5000 0.0000
Mn ×1 at 0.9977 0.5000 0.4960
Co ×1 at 0.5003 0.5000 0.2527
Co ×1 at 0.5012 0.5000 0.7505
Co ×1 at 0.2519 0.0000 0.6263
Co ×1 at 0.7500 0.0000 0.8746
Co ×1 at 0.2509 0.0000 0.1253
O ×1 at 0.7679 0.0000 0.9958
O ×1 at 0.2674 0.0000 0.2420
O ×1 at 0.7752 0.0000 0.5023
O ×1 at 0.0183 0.5000 0.1174
O ×1 at 0.4960 0.5000 0.3654
O ×1 at 0.0238 0.5000 0.6223
O ×1 at 0.2735 0.0000 0.7460
O ×1 at 0.5242 0.5000 0.8707
O ×1 at 0.7243 0.0000 0.2497
O ×1 at 0.2329 0.0000 0.5075
O ×1 at 0.7299 0.0000 0.7568
O ×1 at 0.0043 0.5000 0.3866
O ×1 at 0.4796 0.5000 0.6326
O ×1 at 0.9819 0.5000 0.8799
O ×1 at 0.2340 0.0000 0.0020
O ×1 at 0.4749 0.5000 0.1286
Volume 256.8 Å³ per formula unit, formation energy -5779 kJ/mol

La3AlTiS7
Space group P6_3 (No. 173), 24 atoms in the conventional cell
Cell: a = 10.251 Å, c = 5.889 Å
La ×6 at 0.1359 0.3746 0.2324
Ti ×2 at 0.0000 0.0000 0.0076
Al ×2 at 0.3333 0.6667 0.6523
S ×6 at 0.0848 0.2329 0.7591
S ×6 at 0.4140 0.5171 0.5079
S ×2 at 0.3333 0.6667 0.0245
Volume 268.0 Å³ per formula unit, formation energy -2440 kJ/mol
Same arrangement of atoms: La3GaFeS7, Nd3AlFeS7, Nd3MnAlS7, NaGd3GeS7

MgMo4Te4S4
Space group P1 (No. 1), 13 atoms in the conventional cell
Cell: a = 3.315 Å, b = 3.315 Å, c = 29.185 Å, α = 86.77 °, β = 86.75 °, γ = 60.01 °
Mg ×1 at 0.0986 0.5131 0.8757
Te ×1 at 0.1224 0.5480 0.7689
Te ×1 at 0.0725 0.4755 0.9824
Te ×1 at 0.0295 0.4333 0.1115
Te ×1 at 0.1657 0.5904 0.6398
Mo ×1 at 0.3843 0.7879 0.0468
Mo ×1 at 0.2297 0.6385 0.4788
Mo ×1 at 0.9803 0.3799 0.2726
Mo ×1 at 0.8107 0.2358 0.7046
S ×1 at 0.2961 0.6962 0.3245
S ×1 at 0.9139 0.3222 0.4268
S ×1 at 0.8788 0.2881 0.5307
S ×1 at 0.3310 0.7304 0.2207
Volume 277.2 Å³ per formula unit, formation energy -636 kJ/mol

Mg7Fe
Space group P-6m2 (No. 187), 8 atoms in the conventional cell
Cell: a = 6.209 Å, c = 4.952 Å
Mg ×3 at 0.8335 0.6670 0.0000
Mg ×3 at 0.6524 0.8262 0.5000
Mg ×1 at 0.6667 0.3333 0.5000
Fe ×1 at 0.3333 0.6667 0.0000
Volume 165.3 Å³ per formula unit, formation energy 110 kJ/mol
Same arrangement of atoms: Mg7Sn

FeH4C3O5
Space group P1 (No. 1), 52 atoms in the conventional cell
Cell: a = 6.089 Å, b = 9.280 Å, c = 9.301 Å, α = 99.26 °, β = 90.14 °, γ = 90.02 °
Fe ×1 at 0.7577 0.6621 0.3614
Fe ×1 at 0.7427 0.2076 0.6373
Fe ×1 at 0.2578 0.7076 0.6376
Fe ×1 at 0.2408 0.1623 0.3616
H ×1 at 0.2900 0.5690 0.0536
H ×1 at 0.7713 0.7898 0.9070
H ×1 at 0.9030 0.5771 0.7494
H ×1 at 0.0545 0.1698 0.9875
H ×1 at 0.3994 0.4992 0.2613
H ×1 at 0.0989 0.0773 0.7482
H ×1 at 0.4280 0.0150 0.0282
H ×1 at 0.5694 0.5117 0.0279
H ×1 at 0.5063 0.6999 0.0732
H ×1 at 0.4959 0.2023 0.0755
H ×1 at 0.9472 0.3309 0.9328
H ×1 at 0.7087 0.0692 0.0553
H ×1 at 0.0560 0.8311 0.9335
H ×1 at 0.2314 0.2875 0.9086
H ×1 at 0.9440 0.6713 0.9882
H ×1 at 0.5982 0.9991 0.2618
C ×1 at 0.6015 0.9089 0.5831
C ×1 at 0.5353 0.4830 0.7146
C ×1 at 0.3987 0.4090 0.5831
C ×1 at 0.9359 0.7442 0.9076
C ×1 at 0.4587 0.5909 0.0892
C ×1 at 0.5405 0.0925 0.0906
C ×1 at 0.9684 0.9103 0.2809
C ×1 at 0.1010 0.8807 0.4148
C ×1 at 0.0298 0.4104 0.2807
C ×1 at 0.0658 0.2432 0.9075
C ×1 at 0.8978 0.3806 0.4144
C ×1 at 0.4664 0.9829 0.7148
O ×1 at 0.4747 0.5863 0.2426
O ×1 at 0.5237 0.0866 0.2436
O ×1 at 0.0305 0.0171 0.2257
O ×1 at 0.7647 0.4769 0.4646
O ×1 at 0.7364 0.9886 0.5337
O ×1 at 0.0140 0.1667 0.7647
O ×1 at 0.2632 0.4886 0.5339
O ×1 at 0.3067 0.9146 0.7574
O ×1 at 0.5233 0.1094 0.7670
O ×1 at 0.0637 0.7636 0.4647
O ×1 at 0.9884 0.6664 0.7656
O ×1 at 0.9677 0.5172 0.2255
O ×1 at 0.4792 0.6096 0.7668
O ×1 at 0.5644 0.7756 0.5336
O ×1 at 0.4352 0.2757 0.5338
O ×1 at 0.9353 0.2635 0.4643
O ×1 at 0.2343 0.9771 0.4652
O ×1 at 0.1922 0.3302 0.2406
O ×1 at 0.8057 0.8301 0.2407
O ×1 at 0.6955 0.4148 0.7569
Volume 129.7 Å³ per formula unit, formation energy -1218 kJ/mol

CoCu2Mn3P6O24
Space group P1 (No. 1), 36 atoms in the conventional cell
Cell: a = 8.140 Å, b = 8.240 Å, c = 8.388 Å, α = 117.96 °, β = 91.93 °, γ = 118.47 °
Mn ×1 at 0.6413 0.7150 0.3561
Mn ×1 at 0.8594 0.2855 0.1431
Mn ×1 at 0.3633 0.2895 0.6475
Co ×1 at 0.1408 0.7117 0.8553
Cu ×1 at 0.0021 0.0020 0.0049
Cu ×1 at 0.4971 0.9944 0.4950
P ×1 at 0.9536 0.2038 0.7484
P ×1 at 0.5555 0.7961 0.0409
P ×1 at 0.2521 0.5121 0.4627
P ×1 at 0.7479 0.4858 0.5315
P ×1 at 0.4525 0.2202 0.9708
P ×1 at 0.0394 0.7839 0.2475
O ×1 at 0.5347 0.5919 0.8867
O ×1 at 0.3097 0.3799 0.4981
O ×1 at 0.1162 0.1775 0.6909
O ×1 at 0.9357 0.1682 0.9165
O ×1 at 0.9828 0.4194 0.8044
O ×1 at 0.7501 0.0183 0.5815
O ×1 at 0.7617 0.9903 0.0726
O ×1 at 0.5699 0.8266 0.2385
O ×1 at 0.8163 0.3712 0.3743
O ×1 at 0.4184 0.6892 0.4363
O ×1 at 0.9092 0.6688 0.7252
O ×1 at 0.6115 0.1843 0.0126
O ×1 at 0.3879 0.8199 0.0028
O ×1 at 0.0919 0.3378 0.2625
O ×1 at 0.5844 0.2989 0.5461
O ×1 at 0.1972 0.6420 0.6181
O ×1 at 0.4472 0.1926 0.7763
O ×1 at 0.2499 0.0431 0.9529
O ×1 at 0.2404 0.9442 0.4059
O ×1 at 0.9845 0.5494 0.1660
O ×1 at 0.0454 0.8257 0.0868
O ×1 at 0.8846 0.8168 0.3280
O ×1 at 0.6698 0.5996 0.4860
O ×1 at 0.4957 0.4441 0.1268
Volume 412.1 Å³ per formula unit, formation energy -7080 kJ/mol

Nb3O2F5
Space group Pnnm (No. 58), 40 atoms in the conventional cell
Cell: a = 8.047 Å, b = 13.077 Å, c = 5.955 Å
Nb ×4 at 0.0056 0.6296 0.5000
Nb ×8 at 0.2220 0.7383 0.7196
O ×8 at 0.0256 0.2670 0.7452
F ×4 at 0.0000 0.5000 0.7089
F ×4 at 0.2247 0.1119 0.0000
F ×4 at 0.2299 0.8499 0.0000
F ×4 at 0.2026 0.8582 0.5000
F ×4 at 0.2489 0.1428 0.5000
Volume 156.7 Å³ per formula unit, formation energy -2607 kJ/mol


Relaxed crystal structures (±0.05 eV/atom)

### Cs2CuF6
Space group Fmmm (No. 69), 36 atoms in the conventional cell
Cell: a = 8.619 Å, b = 8.643 Å, c = 9.226 Å
Cs ×8 at 0.7500 0.7500 0.2500
Cu ×4 at 0.5000 0.5000 0.0000
F ×8 at 0.0000 0.2055 0.0000
F ×8 at 0.7942 0.5000 0.5000
F ×8 at 0.5000 0.5000 0.2061
Volume 171.8 Å³ per formula unit, formation energy -2.038 eV/atom

### K2AlB5O14
Space group C2 (No. 5), 88 atoms in the conventional cell
Cell: a = 10.145 Å, b = 9.494 Å, c = 12.195 Å, β = 90.02 °
K ×4 at 0.3080 0.7529 0.5918
K ×4 at 0.3080 0.2476 0.9079
Al ×4 at 0.5925 0.0003 0.7499
B ×4 at 0.4631 0.2482 0.6752
B ×4 at 0.4632 0.7524 0.8245
B ×2 at 0.5000 0.3757 0.5000
B ×2 at 0.5000 0.6250 0.0000
B ×4 at 0.8089 0.9282 0.6185
B ×4 at 0.8090 0.0724 0.8812
O ×4 at 0.8151 0.9981 0.2483
O ×4 at 0.4919 0.1488 0.7502
O ×4 at 0.4920 0.8517 0.7495
O ×2 at 0.5000 0.0029 0.5000
O ×2 at 0.5000 0.9972 0.0000
O ×4 at 0.6953 0.9987 0.6345
O ×4 at 0.6953 0.0020 0.8653
O ×4 at 0.5441 0.2851 0.5912
O ×4 at 0.5441 0.7157 0.9087
O ×4 at 0.3432 0.3187 0.6886
O ×4 at 0.3433 0.6819 0.8111
O ×4 at 0.8880 0.9634 0.5326
O ×4 at 0.8883 0.0371 0.9671
O ×4 at 0.8791 0.0788 0.3117
O ×4 at 0.8816 0.9185 0.1859
Volume 293.6 Å³ per formula unit, formation energy -2.108 eV/atom

### CeGaO3
Space group Pnma (No. 62), 20 atoms in the conventional cell
Cell: a = 5.485 Å, b = 7.716 Å, c = 5.454 Å
Ce ×4 at 0.5357 0.2500 0.0073
Ga ×4 at 0.0000 0.0000 0.0000
O ×4 at 0.9854 0.2500 0.9258
O ×8 at 0.7860 0.0396 0.2857
Volume 57.7 Å³ per formula unit, formation energy -3.088 eV/atom

### Na2ScGeP3O12
Space group Cc (No. 9), 76 atoms in the conventional cell
Cell: a = 14.882 Å, b = 8.555 Å, c = 8.693 Å, β = 124.08 °
Na ×4 at 0.0131 0.5999 0.7631
Na ×4 at 0.7518 0.7325 0.4987
Sc ×4 at 0.1063 0.2464 0.0674
Ge ×4 at 0.8975 0.7546 0.9401
P ×4 at 0.1467 0.3761 0.7398
P ×4 at 0.9885 0.9594 0.7459
P ×4 at 0.8632 0.4008 0.7634
O ×4 at 0.1255 0.3582 0.8883
O ×4 at 0.0494 0.0572 0.9164
O ×4 at 0.9559 0.3452 0.9507
O ×4 at 0.8818 0.6322 0.1063
O ×4 at 0.9233 0.9408 0.0668
O ×4 at 0.0467 0.6906 0.0533
O ×4 at 0.7596 0.6645 0.2277
O ×4 at 0.0690 0.1518 0.2466
O ×4 at 0.1608 0.4495 0.2274
O ×4 at 0.2460 0.2847 0.7782
O ×4 at 0.9031 0.8580 0.7506
O ×4 at 0.8619 0.5825 0.7692
Volume 229.2 Å³ per formula unit, formation energy -2.660 eV/atom

### MgCuH4O2F2
Space group P1 (No. 1), 10 atoms in the conventional cell
Cell: a = 2.848 Å, b = 5.354 Å, c = 7.274 Å, α = 69.61 °, β = 82.47 °, γ = 76.52 °
Mg ×1 at 0.6493 0.1214 0.1287
Cu ×1 at 0.5426 0.8621 0.8242
H ×1 at 0.3538 0.7230 0.5254
H ×1 at 0.3848 0.5146 0.2940
H ×1 at 0.7450 0.2822 0.4262
H ×1 at 0.3357 0.5014 0.7288
O ×1 at 0.5299 0.6287 0.6440
O ×1 at 0.4806 0.3169 0.3438
F ×1 at 0.0960 0.3505 0.9910
F ×1 at 0.2073 0.8744 0.2688
Volume 100.9 Å³ per formula unit, formation energy -1.521 eV/atom

### NbNi2Zn
Space group Fm-3m (No. 225), 16 atoms in the conventional cell
Cell: a = 5.935 Å
Nb ×4 at 0.5000 0.5000 0.0000
Zn ×4 at 0.5000 0.0000 0.0000
Ni ×8 at 0.2500 0.2500 0.2500
Volume 52.3 Å³ per formula unit, formation energy -0.257 eV/atom